Crystal structures (computed, from a machine-learned potential, ±5 kJ/mol per atom)

### NaPb
Space group I4_1/acd (No. 142), 64 atoms in the conventional cell
Cell: a = 10.469 Å, c = 17.574 Å
Na ×16; neighbours 8 Pb at 3.40–3.57 Å, 4 Na at 3.61–3.70 Å
Na ×16; neighbours 6 Pb at 3.34–3.44 Å, 5 Na at 3.61–3.73 Å
Pb ×32; neighbours 4 Pb at 3.14–3.60 Å, 7 Na at 3.34–3.57 Å
Volume 60.2 Å³ per formula unit, formation energy -43 kJ/mol

### Na15Pb4
Space group I-43d (No. 220), 76 atoms in the conventional cell
Cell: a = 13.097 Å
Na ×12; neighbours 8 Na at 3.40 Å, 4 Pb at 3.54 Å
Na ×48; neighbours 3 Pb at 3.21–3.49 Å, 10 Na at 3.31–4.12 Å
Pb ×16; neighbours 12 Na at 3.21–3.54 Å
Volume 561.6 Å³ per formula unit, formation energy -342 kJ/mol

Crystal structure (±1.2 kcal/mol per atom)

NaPb3
Space group Pm-3m (No. 221), 4 atoms in the conventional cell
Cell: a = 4.833 Å
Na ×1 at 0.5000 0.5000 0.5000
Pb ×3 at 0.5000 0.0000 0.0000
Volume 112.9 Å³ per formula unit, formation energy -13 kcal/mol
Same arrangement of atoms: BeAg3, NiPt3, RhPt3, Ba3Pm